Crystal structures (calculated, machine-learned potential, ±0.05 eV/atom)

### BaCoP2O7
Space group P-1 (No. 2), 22 atoms in the conventional cell
Cell: a = 5.310 Å, b = 7.247 Å, c = 7.547 Å, α = 102.65 °, β = 91.72 °, γ = 94.02 °
Ba ×2 at 0.2057 0.7746 0.9312
Co ×2 at 0.8018 0.3832 0.6032
P ×2 at 0.2976 0.2687 0.7881
P ×2 at 0.2905 0.1862 0.4010
O ×2 at 0.2138 0.0153 0.2565
O ×2 at 0.0693 0.3875 0.8007
O ×2 at 0.7061 0.8488 0.0705
O ×2 at 0.5442 0.3909 0.7971
O ×2 at 0.4401 0.7284 0.6058
O ×2 at 0.2715 0.1251 0.5926
O ×2 at 0.1029 0.3422 0.4094
Volume 141.2 Å³ per formula unit, formation energy -2.677 eV/atom

### ZnFe2O4
Space group R3m (No. 160), 42 atoms in the conventional cell
Cell: a = 5.932 Å, c = 14.529 Å
Zn ×3 at 0.3333 0.6667 0.6696
Zn ×3 at 0.3333 0.6667 0.2924
Fe ×3 at 0.3333 0.6667 0.9139
Fe ×9 at 0.5024 0.4976 0.1242
O ×9 at 0.6535 0.8267 0.2024
O ×3 at 0.3333 0.6667 0.0466
O ×3 at 0.3333 0.6667 0.5335
O ×9 at 0.4884 0.5116 0.3826
Volume 73.8 Å³ per formula unit, formation energy -1.735 eV/atom
Same arrangement of atoms: CaV2O4, NiGa2O4, MgAl2O4, CaFe2O4

### Na2Al3As9O28
Space group P-1 (No. 2), 42 atoms in the conventional cell
Cell: a = 7.407 Å, b = 8.901 Å, c = 9.402 Å, α = 116.59 °, β = 103.84 °, γ = 100.68 °
Na ×2 at 0.4925 0.7408 0.7729
Al ×2 at 0.9984 0.7504 0.7556
Al ×1 at 0.5000 0.5000 0.0000
As ×2 at 0.2677 0.2849 0.5870
As ×2 at 0.2612 0.7755 0.0934
As ×2 at 0.8674 0.8300 0.0779
As ×2 at 0.8720 0.3249 0.5683
As ×1 at 0.5000 0.0000 0.5000
O ×2 at 0.3033 0.5894 0.0492
O ×2 at 0.3058 0.0879 0.5398
O ×2 at 0.9537 0.0377 0.2369
O ×2 at 0.9509 0.5277 0.7338
O ×2 at 0.0379 0.2197 0.5998
O ×2 at 0.0395 0.7331 0.1213
O ×2 at 0.6555 0.7297 0.0764
O ×2 at 0.6580 0.2217 0.5746
O ×2 at 0.2420 0.3383 0.4378
O ×2 at 0.2414 0.8388 0.9503
O ×2 at 0.4147 0.4636 0.7718
O ×2 at 0.4200 0.9647 0.2831
O ×2 at 0.8388 0.8054 0.8871
O ×2 at 0.8338 0.3071 0.3799
Volume 506.8 Å³ per formula unit, formation energy -1.890 eV/atom

### Cs3GdCl6
Space group Fm-3m (No. 225), 40 atoms in the conventional cell
Cell: a = 11.663 Å
Cs ×8 at 0.2500 0.2500 0.2500
Cs ×4 at 0.0000 0.0000 0.0000
Gd ×4 at 0.0000 0.5000 0.0000
Cl ×24 at 0.7265 0.0000 0.0000
Volume 396.6 Å³ per formula unit, formation energy -2.421 eV/atom
Same arrangement of atoms: K3CrF6, K3ErCl6, Rb3IrF6, Cs3GaBr6

### FeNbP2O8
Space group P2_1/m (No. 11), 24 atoms in the conventional cell
Cell: a = 4.865 Å, b = 5.979 Å, c = 9.857 Å, β = 92.71 °
Nb ×2 at 0.5837 0.2500 0.7817
Fe ×2 at 0.0785 0.7500 0.7209
P ×2 at 0.6101 0.7500 0.9136
P ×2 at 0.1397 0.2500 0.5913
O ×2 at 0.3073 0.2500 0.9356
O ×2 at 0.3028 0.7500 0.8923
O ×4 at 0.7431 0.9546 0.8424
O ×4 at 0.2951 0.0523 0.6649
O ×2 at 0.8378 0.2500 0.6260
O ×2 at 0.8332 0.7500 0.5591
Volume 143.2 Å³ per formula unit, formation energy -2.388 eV/atom

### BaMg2Pb2
Space group P4/nmm (No. 129), 10 atoms in the conventional cell, origin choice 2
Cell: a = 4.937 Å, c = 12.021 Å
Ba ×2 at 0.7500 0.7500 0.2522
Mg ×2 at 0.2500 0.2500 0.3663
Mg ×2 at 0.2500 0.7500 0.0000
Pb ×2 at 0.2500 0.7500 0.5000
Pb ×2 at 0.7500 0.7500 0.8659
Volume 146.5 Å³ per formula unit, formation energy -0.520 eV/atom


Crystal structure (±3 kJ/mol per atom)

### Li2Mn3B3O9
Space group P1 (No. 1), 34 atoms in the conventional cell
Cell: a = 5.168 Å, b = 8.073 Å, c = 9.030 Å, α = 103.73 °, β = 105.31 °, γ = 90.79 °
Li ×1 at 0.9822 0.3690 0.2868; neighbours 4 O at 1.92–1.99 Å
Li ×1 at 0.3350 0.9414 0.3534; neighbours 4 O at 1.90–2.05 Å
Li ×1 at 0.6545 0.0383 0.6370; neighbours 4 O at 1.86–1.99 Å
Li ×1 at 0.3068 0.7041 0.9554; neighbours 4 O at 1.89–2.02 Å
Mn ×1 at 0.7801 0.0334 0.2006; neighbours 5 O at 2.03–2.22 Å
Mn ×1 at 0.8679 0.6356 0.1183; neighbours 5 O at 1.88–2.05 Å
Mn ×1 at 0.5511 0.3027 0.4537; neighbours 5 O at 2.07–2.34 Å
Mn ×1 at 0.4579 0.6835 0.5616; neighbours 5 O at 2.05–2.23 Å
Mn ×1 at 0.1231 0.3573 0.8917; neighbours 5 O at 2.01–2.38 Å
Mn ×1 at 0.2071 0.9728 0.7767; neighbours 5 O at 1.89–2.03 Å
B ×1 at 0.2287 0.1315 0.0990; neighbours 3 O at 1.35–1.42 Å
B ×1 at 0.4337 0.5325 0.2323; neighbours 3 O at 1.37 Å
B ×1 at 0.1003 0.1782 0.5510; neighbours 3 O at 1.36–1.41 Å
B ×1 at 0.8968 0.8201 0.4441; neighbours 3 O at 1.35–1.41 Å
B ×1 at 0.5767 0.4887 0.7919; neighbours 3 O at 1.34–1.41 Å
B ×1 at 0.7734 0.8547 0.8884; neighbours 3 O at 1.36–1.39 Å
O ×1 at 0.9833 0.1807 0.1072; neighbours 1 B at 1.35 Å, 1 Li at 1.94 Å, 1 Mn at 2.03 Å
O ×1 at 0.6874 0.8079 0.0075; neighbours 1 B at 1.39 Å, 2 Mn at 2.00–2.15 Å, 1 Li at 2.02 Å
O ×1 at 0.2572 0.5938 0.1178; neighbours 1 B at 1.38 Å, 1 Li at 1.95 Å, 2 Mn at 2.05–2.38 Å
O ×1 at 0.4050 0.0827 0.2217; neighbours 1 B at 1.38 Å, 1 Li at 1.93 Å, 2 Mn at 2.03–2.34 Å
O ×1 at 0.6967 0.5118 0.2315; neighbours 1 B at 1.37 Å, 1 Li at 1.92 Å, 1 Mn at 1.94 Å
O ×1 at 0.3397 0.4838 0.3470; neighbours 1 B at 1.38 Å, 1 Li at 1.94 Å, 2 Mn at 2.10–2.14 Å
O ×1 at 0.9230 0.2279 0.4295; neighbours 1 B at 1.38 Å, 1 Li at 1.99 Å, 2 Mn at 2.07–2.21 Å
O ×1 at 0.9699 0.8271 0.3055; neighbours 1 B at 1.41 Å, 2 Mn at 1.95–2.22 Å, 1 Li at 1.98 Å
O ×1 at 0.3545 0.1418 0.5454; neighbours 1 B at 1.36 Å, 2 Li at 1.86–2.05 Å, 1 Mn at 2.08 Å
O ×1 at 0.6421 0.8409 0.4534; neighbours 1 B at 1.35 Å, 2 Li at 1.90–1.99 Å, 1 Mn at 2.13 Å
O ×1 at 0.0081 0.1478 0.6761; neighbours 1 B at 1.41 Å, 1 Li at 1.93 Å, 2 Mn at 2.01–2.19 Å
O ×1 at 0.1052 0.8082 0.5730; neighbours 1 B at 1.39 Å, 2 Mn at 1.93–2.11 Å
O ×1 at 0.6535 0.4996 0.6604; neighbours 1 B at 1.37 Å, 2 Mn at 2.05–2.08 Å
O ×1 at 0.3212 0.5040 0.7989; neighbours 1 B at 1.34 Å, 1 Li at 1.89 Å, 1 Mn at 2.01 Å
O ×1 at 0.5837 0.9059 0.7728; neighbours 1 B at 1.38 Å, 1 Li at 1.90 Å, 2 Mn at 2.03–2.23 Å
O ×1 at 0.7797 0.4687 0.9244; neighbours 1 B at 1.41 Å, 2 Mn at 1.88–2.06 Å
O ×1 at 0.3166 0.1473 0.9667; neighbours 1 B at 1.42 Å, 2 Mn at 1.89–2.14 Å
O ×1 at 0.0350 0.8447 0.8875; neighbours 1 B at 1.36 Å, 1 Li at 1.89 Å, 1 Mn at 1.95 Å
Volume 175.9 Å³ per formula unit, formation energy -3952 kJ/mol